Crystal structure (calculated, ±0.03 eV/atom)

Zr2N2O
Space group P1 (No. 1), 40 atoms in the conventional cell
Cell: a = 8.737 Å, b = 8.745 Å, c = 8.754 Å, α = 109.62 °, β = 109.26 °, γ = 109.44 °
Zr ×1 at 0.2086 0.7520 0.9682; neighbours 3 N at 2.11–2.21 Å, 3 O at 2.15–2.23 Å
Zr ×1 at 0.2444 0.0300 0.7761; neighbours 4 N at 2.09–2.25 Å, 2 O at 2.20–2.27 Å
Zr ×1 at 0.9906 0.9962 0.9891; neighbours 4 N at 2.11–2.18 Å, 2 O at 2.25–2.27 Å
Zr ×1 at 0.2530 0.5286 0.2792; neighbours 4 N at 2.09–2.16 Å, 2 O at 2.27–2.34 Å
Zr ×1 at 0.0030 0.5022 0.5026; neighbours 4 N at 2.16–2.20 Å, 2 O at 2.17 Å
Zr ×1 at 0.4892 0.4900 0.9918; neighbours 3 N at 2.06–2.17 Å, 3 O at 2.14–2.26 Å
Zr ×1 at 0.2887 0.2580 0.5406; neighbours 5 N at 2.12–2.27 Å, 1 O at 2.22 Å
Zr ×1 at 0.5460 0.2957 0.2652; neighbours 4 N at 2.08–2.17 Å, 2 O at 2.22–2.29 Å
Zr ×1 at 0.4621 0.7128 0.7469; neighbours 2 O at 2.12–2.26 Å, 4 N at 2.13–2.23 Å
Zr ×1 at 0.0431 0.7851 0.2509; neighbours 3 O at 2.10–2.23 Å, 3 N at 2.12–2.18 Å
Zr ×1 at 0.9608 0.2076 0.7479; neighbours 5 N at 2.15–2.24 Å, 1 O at 2.19 Å
Zr ×1 at 0.7156 0.7497 0.4624; neighbours 4 N at 2.15–2.19 Å, 2 O at 2.16 Å
Zr ×1 at 0.5009 0.0091 0.4996; neighbours 5 N at 2.11–2.22 Å, 1 O at 2.28 Å
Zr ×1 at 0.7507 0.9732 0.2173; neighbours 3 N at 2.08–2.23 Å, 3 O at 2.13–2.30 Å
Zr ×1 at 0.7443 0.4661 0.7163; neighbours 5 N at 2.10–2.25 Å, 1 O at 2.30 Å
Zr ×1 at 0.7861 0.2413 0.0280; neighbours 4 N at 2.12–2.24 Å, 2 O at 2.22–2.25 Å
N ×1 at 0.9621 0.7321 0.9698; neighbours 4 Zr at 2.11–2.18 Å
N ×1 at 0.2740 0.7569 0.2262; neighbours 4 Zr at 2.12–2.22 Å
N ×1 at 0.2249 0.4529 0.4822; neighbours 4 Zr at 2.12–2.23 Å
N ×1 at 0.2419 0.7715 0.7343; neighbours 4 Zr at 2.13–2.21 Å
N ×1 at 0.4608 0.4931 0.2295; neighbours 4 Zr at 2.09–2.18 Å
N ×1 at 0.7633 0.2287 0.2712; neighbours 4 Zr at 2.08–2.24 Å
N ×1 at 0.2562 0.9858 0.5308; neighbours 4 Zr at 2.09–2.27 Å
N ×1 at 0.5448 0.5129 0.7765; neighbours 4 Zr at 2.10–2.19 Å
N ×1 at 0.9686 0.9543 0.7297; neighbours 4 Zr at 2.11–2.19 Å
N ×1 at 0.7779 0.5478 0.5149; neighbours 4 Zr at 2.15–2.18 Å
N ×1 at 0.4844 0.2245 0.4502; neighbours 4 Zr at 2.08–2.25 Å
N ×1 at 0.2295 0.2796 0.7674; neighbours 4 Zr at 2.06–2.25 Å
N ×1 at 0.7267 0.9629 0.9515; neighbours 4 Zr at 2.12–2.23 Å
N ×1 at 0.7248 0.2406 0.7729; neighbours 4 Zr at 2.12–2.24 Å
N ×1 at 0.7382 0.0068 0.4641; neighbours 4 Zr at 2.13–2.20 Å
N ×1 at 0.0423 0.2717 0.0366; neighbours 4 Zr at 2.10–2.19 Å
O ×1 at 0.9844 0.5381 0.2639; neighbours 4 Zr at 2.10–2.34 Å
O ×1 at 0.4704 0.7394 0.0162; neighbours 4 Zr at 2.16–2.26 Å
O ×1 at 0.0275 0.0407 0.2722; neighbours 4 Zr at 2.13–2.27 Å
O ×1 at 0.7743 0.7251 0.2351; neighbours 4 Zr at 2.17–2.30 Å
O ×1 at 0.5154 0.7730 0.5485; neighbours 4 Zr at 2.12–2.28 Å
O ×1 at 0.2754 0.0362 0.0468; neighbours 4 Zr at 2.15–2.27 Å
O ×1 at 0.0142 0.4668 0.7390; neighbours 4 Zr at 2.17–2.30 Å
O ×1 at 0.5310 0.2612 0.9888; neighbours 4 Zr at 2.14–2.29 Å
Volume 64.4 Å³ per formula unit, formation energy -2.308 eV/atom


Crystal structure (±3 kJ/mol per atom)

Zr2N2O
Space group C2/m (No. 12), 30 atoms in the conventional cell
Cell: a = 13.567 Å, b = 3.283 Å, c = 8.212 Å, β = 100.31 °
Zr ×4 at 0.5312 0.5000 0.8074
Zr ×4 at 0.6305 0.0000 0.4749
Zr ×4 at 0.6939 0.0000 0.1307
N ×4 at 0.5347 0.0000 0.6562
N ×4 at 0.6723 0.5000 0.9650
N ×4 at 0.6269 0.5000 0.2859
O ×4 at 0.7101 0.5000 0.6180
O ×2 at 0.5000 0.0000 0.0000
Volume 60.0 Å³ per formula unit, formation energy -1094 kJ/mol